Relaxed crystal structures (calculated, ±0.05 eV/atom)

### Co4Ga
Space group R-3m (No. 166), 15 atoms in the conventional cell
Cell: a = 2.573 Å, c = 30.098 Å
Ga ×3 at 0.6667 0.3333 0.3333; neighbours 6 Co at 2.55 Å, 6 Ga at 2.57 Å
Co ×6 at 0.0000 0.0000 0.4020; neighbours 9 Co at 2.45–2.57 Å, 3 Ga at 2.55 Å
Co ×6 at 0.3333 0.6667 0.4667; neighbours 12 Co at 2.45–2.57 Å
Volume 57.5 Å³ per formula unit, formation energy 0.031 eV/atom
Same arrangement of atoms: OsCo4, MnAu4, Ag4Al, Mg4Sc

### Gd6Co7Ga21
Space group P4/mbm (No. 127), 68 atoms in the conventional cell
Cell: a = 16.592 Å, c = 4.147 Å
Gd ×4 at 0.6063 0.1063 0.5000; neighbours 12 Ga at 3.06–3.27 Å, 6 Co at 3.23–3.34 Å, 2 Gd at 4.15 Å
Gd ×8 at 0.1575 0.0883 0.0000; neighbours 11 Ga at 2.90–3.18 Å, 3 Co at 3.00–3.37 Å, 4 Gd at 4.15–4.24 Å
Ga ×2 at 0.5000 0.0000 0.0000; neighbours 4 Co at 2.56 Å, 4 Ga at 2.73 Å, 4 Gd at 3.24 Å
Ga ×4 at 0.8199 0.3199 0.0000; neighbours 3 Co at 2.39–2.43 Å, 2 Gd at 3.10 Å
Ga ×4 at 0.9244 0.4244 0.5000; neighbours 4 Co at 2.49 Å, 4 Ga at 2.60–2.73 Å, 2 Gd at 3.06 Å
Ga ×8 at 0.0745 0.2586 0.0000; neighbours 2 Co at 2.40–2.41 Å, 4 Ga at 2.82–2.85 Å, 4 Gd at 3.10–3.18 Å
Ga ×8 at 0.0315 0.1111 0.5000; neighbours 4 Ga at 2.71–2.95 Å, 2 Co at 2.82 Å, 4 Gd at 2.97 Å
Ga ×8 at 0.1790 0.2106 0.5000; neighbours 2 Co at 2.47 Å, 4 Ga at 2.59–2.95 Å, 3 Gd at 2.92–3.27 Å
Ga ×8 at 0.2713 0.0430 0.5000; neighbours 2 Co at 2.46 Å, 4 Ga at 2.60–2.93 Å, 3 Gd at 2.90–3.20 Å
Co ×4 at 0.7179 0.2179 0.0000; neighbours 7 Ga at 2.39–2.47 Å, 4 Gd at 3.34–3.37 Å
Co ×8 at 0.4631 0.1495 0.0000; neighbours 7 Ga at 2.40–2.56 Å, 1 Co at 2.64 Å, 3 Gd at 3.23–3.31 Å
Co ×2 at 0.0000 0.0000 0.0000; neighbours 8 Ga at 2.82 Å, 4 Gd at 3.00 Å
Volume 570.9 Å³ per formula unit, formation energy -0.538 eV/atom
Same arrangement of atoms: Lu6Co7Ga21, Er6Co7Ga21, Dy6Co7Ga21, Tb6Co7Ga21

### Gd2CoGa8
Space group P4/mmm (No. 123), 11 atoms in the conventional cell
Cell: a = 4.215 Å, c = 11.039 Å
Gd ×2 at 0.5000 0.5000 0.6939; neighbours 12 Ga at 2.97–3.00 Å, 1 Co at 3.38 Å, 5 Gd at 4.22–4.28 Å
Ga ×4 at 0.0000 0.5000 0.8840; neighbours 2 Co at 2.47 Å, 7 Ga at 2.56–2.98 Å, 2 Gd at 2.97 Å
Ga ×2 at 0.0000 0.5000 0.5000; neighbours 8 Ga at 2.98–3.02 Å, 4 Gd at 3.00 Å
Ga ×2 at 0.0000 0.0000 0.6959; neighbours 8 Ga at 2.96–3.02 Å, 4 Gd at 2.98 Å
Co ×1 at 0.5000 0.5000 0.0000; neighbours 8 Ga at 2.47 Å, 2 Gd at 3.38 Å
Volume 196.1 Å³ per formula unit, formation energy -0.554 eV/atom
Same arrangement of atoms: Ce2PdIn8, Ce2RhIn8, Pr2CoIn8, Tb2CoIn8

### GdCoGa2
Space group Cmmm (No. 65), 16 atoms in the conventional cell
Cell: a = 4.094 Å, b = 17.734 Å, c = 3.977 Å
Gd ×4 at 0.0000 0.1430 0.0000; neighbours 10 Ga at 3.08–3.30 Å, 4 Co at 3.10 Å, 6 Gd at 3.98–4.31 Å
Ga ×4 at 0.0000 0.2916 0.5000; neighbours 1 Co at 2.38 Å, 2 Ga at 2.52 Å, 6 Gd at 3.08–3.30 Å
Ga ×2 at 0.0000 0.5000 0.0000; neighbours 4 Co at 2.39 Å, 4 Ga at 2.85 Å, 4 Gd at 3.26 Å
Ga ×2 at 0.5000 0.5000 0.5000; neighbours 4 Co at 2.44 Å, 4 Ga at 2.85 Å, 4 Gd at 3.22 Å
Co ×4 at 0.0000 0.4256 0.5000; neighbours 5 Ga at 2.38–2.44 Å, 1 Co at 2.64 Å, 4 Gd at 3.10 Å
Volume 72.2 Å³ per formula unit, formation energy -0.599 eV/atom

### Co4Ga3Ge
Space group R3 (No. 146), 24 atoms in the conventional cell
Cell: a = 6.563 Å, c = 7.906 Å
Ga ×9 at 0.3993 0.2904 0.9477; neighbours 7 Co at 2.40–2.58 Å, 4 Ga at 2.83–2.85 Å, 2 Ge at 2.88 Å
Co ×3 at 0.6667 0.3333 0.1976; neighbours 1 Ge at 2.33 Å, 6 Ga at 2.44–2.56 Å, 6 Co at 2.80–2.87 Å
Co ×9 at 0.9286 0.3567 0.7111; neighbours 2 Ge at 2.39–2.57 Å, 5 Ga at 2.40–2.58 Å, 6 Co at 2.80–2.87 Å
Ge ×3 at 0.6667 0.3333 0.4928; neighbours 7 Co at 2.33–2.57 Å, 6 Ga at 2.88 Å
Volume 98.3 Å³ per formula unit, formation energy -0.256 eV/atom
Same arrangement of atoms: Ni4Ga3Si

### Mn4Co8Ga3Ge
Space group R-3m (No. 166), 48 atoms in the conventional cell
Cell: a = 4.049 Å, c = 39.665 Å
Mn ×6 at 0.0000 0.0000 0.1250; neighbours 8 Co at 2.48–2.51 Å, 6 Ga at 2.86 Å
Mn ×6 at 0.3333 0.6667 0.0423; neighbours 8 Co at 2.46–2.50 Å, 3 Ga at 2.85 Å, 3 Ge at 2.88 Å
Ga ×6 at 0.0000 0.0000 0.2500; neighbours 8 Co at 2.48–2.50 Å, 6 Mn at 2.85 Å
Ga ×3 at 0.3333 0.6667 0.1667; neighbours 8 Co at 2.48 Å, 6 Mn at 2.86 Å
Co ×6 at 0.0000 0.0000 0.1875; neighbours 4 Ga at 2.48 Å, 4 Mn at 2.48 Å, 6 Co at 2.86 Å
Co ×6 at 0.3333 0.6667 0.1042; neighbours 4 Mn at 2.46–2.48 Å, 4 Ga at 2.48 Å, 6 Co at 2.86–2.88 Å
Co ×6 at 0.6667 0.3333 0.0202; neighbours 3 Ge at 2.47 Å, 4 Mn at 2.48–2.50 Å, 1 Ga at 2.50 Å, 6 Co at 2.84–2.86 Å
Co ×6 at 0.6667 0.3333 0.2715; neighbours 1 Ge at 2.45 Å, 4 Mn at 2.46–2.51 Å, 3 Ga at 2.49 Å, 6 Co at 2.86–2.88 Å
Ge ×3 at 0.0000 0.0000 0.0000; neighbours 8 Co at 2.45–2.47 Å, 6 Mn at 2.88 Å
Volume 187.7 Å³ per formula unit, formation energy -0.288 eV/atom


Relaxed crystal structures (±1.2 kcal/mol per atom)

CoGa2Zr6H10
Space group P-62c (No. 190), 38 atoms in the conventional cell
Cell: a = 7.961 Å, c = 7.116 Å
Zr ×6 at 0.7382 0.0000 0.0000; neighbours 7 H at 2.06–2.15 Å
Zr ×6 at 0.4219 0.0450 0.2500; neighbours 5 H at 2.04–2.09 Å
Ga ×4 at 0.3333 0.6667 0.0490; neighbours 1 Ga at 2.86 Å
Co ×2 at 0.0000 0.0000 0.2500; neighbours 5 H at 1.66–1.78 Å
H ×6 at 0.2781 0.0000 0.0000; neighbours 4 Zr at 2.05–2.15 Å
H ×6 at 0.4076 0.2934 0.2500; neighbours 4 Zr at 2.04–2.07 Å
H ×6 at 0.1210 0.2404 0.2500; neighbours 1 Co at 1.66 Å, 3 Zr at 2.06–2.09 Å
H ×2 at 0.0000 0.0000 0.0000; neighbours 2 Co at 1.78 Å, 3 Zr at 2.08 Å
Volume 195.3 Å³ per formula unit, formation energy -222 kcal/mol

HfCoGa
Space group Amm2 (No. 38), 24 atoms in the conventional cell
Cell: a = 8.148 Å, b = 5.088 Å, c = 8.664 Å
Hf ×4 at 0.3185 0.0000 0.3319; neighbours 7 Co at 2.84–2.99 Å, 5 Ga at 2.94–2.97 Å, 4 Hf at 2.96–3.08 Å
Hf ×4 at 0.2064 0.0000 0.6625; neighbours 5 Co at 2.79–2.94 Å, 7 Ga at 2.85–3.05 Å, 4 Hf at 3.01–3.36 Å
Ga ×2 at 0.5000 0.0000 0.8407; neighbours 6 Co at 2.47–2.51 Å, 6 Hf at 2.85–2.94 Å
Ga ×4 at 0.0000 0.7513 0.4138; neighbours 2 Co at 2.48 Å, 4 Ga at 2.50–2.56 Å, 6 Hf at 2.97–3.03 Å
Ga ×2 at 0.0000 0.0000 0.1654; neighbours 2 Co at 2.49 Å, 4 Ga at 2.50–2.53 Å, 6 Hf at 2.97–3.05 Å
Co ×4 at 0.2461 0.0000 0.9959; neighbours 4 Ga at 2.47–2.49 Å, 2 Co at 2.56 Å, 6 Hf at 2.91–2.97 Å
Co ×4 at 0.5000 0.2542 0.5924; neighbours 4 Co at 2.50–2.59 Å, 2 Ga at 2.51 Å, 6 Hf at 2.79–2.99 Å
Volume 44.9 Å³ per formula unit, formation energy -34 kcal/mol

HfCoGa2
Space group I4mm (No. 107), 80 atoms in the conventional cell
Cell: a = 12.175 Å, c = 8.083 Å
Hf ×2 at 0.0000 0.0000 0.5193; neighbours 4 Co at 2.64 Å, 8 Ga at 2.92–3.01 Å, 6 Hf at 3.58–4.33 Å
Hf ×2 at 0.5000 0.5000 0.5555; neighbours 4 Co at 2.86 Å, 8 Ga at 2.87–2.96 Å, 6 Hf at 3.49–4.33 Å
Hf ×8 at 0.2006 0.2006 0.6357; neighbours 4 Co at 2.67–2.87 Å, 10 Ga at 2.81–3.31 Å, 3 Hf at 3.58–3.65 Å
Hf ×8 at 0.5000 0.2175 0.6256; neighbours 5 Co at 2.72–3.45 Å, 9 Ga at 2.78–3.01 Å, 3 Hf at 3.49–3.65 Å
Ga ×8 at 0.8369 0.0000 0.7989; neighbours 3 Co at 2.46–2.60 Å, 3 Ga at 2.81–2.95 Å, 5 Hf at 2.81–3.01 Å
Ga ×8 at 0.5000 0.8835 0.1488; neighbours 3 Co at 2.42–2.47 Å, 6 Ga at 2.66–2.95 Å, 4 Hf at 3.01–3.31 Å
Ga ×8 at 0.6316 0.6316 0.7909; neighbours 3 Co at 2.48–2.56 Å, 6 Hf at 2.78–3.15 Å, 2 Ga at 2.79 Å
Ga ×16 at 0.3588 0.8515 0.8869; neighbours 3 Co at 2.50–2.52 Å, 3 Ga at 2.66–2.79 Å, 4 Hf at 2.80–2.87 Å
Co ×8 at 0.3376 0.3376 0.4809; neighbours 5 Ga at 2.46–2.56 Å, 5 Hf at 2.67–2.87 Å
Co ×4 at 0.5000 0.0000 0.8995; neighbours 8 Ga at 2.46–2.50 Å, 4 Hf at 3.22–3.45 Å
Co ×8 at 0.5000 0.2839 0.9871; neighbours 6 Ga at 2.42–2.60 Å, 4 Hf at 2.64–3.03 Å
Volume 59.9 Å³ per formula unit, formation energy -53 kcal/mol

Hf6Co7Ga16
Space group Fm-3m (No. 225), 116 atoms in the conventional cell
Cell: a = 11.945 Å
Hf ×24 at 0.5000 0.0000 0.1968; neighbours 8 Ga at 2.73–2.98 Å, 5 Co at 3.05–3.62 Å, 4 Hf at 3.33 Å
Ga ×32 at 0.1208 0.6208 0.3792; neighbours 4 Co at 2.50–2.62 Å, 6 Ga at 2.71–2.89 Å, 3 Hf at 2.98 Å
Ga ×32 at 0.3407 0.8407 0.1593; neighbours 3 Co at 2.44 Å, 3 Ga at 2.71 Å, 3 Hf at 2.73 Å
Co ×4 at 0.0000 0.0000 0.0000; neighbours 8 Ga at 2.50 Å, 6 Hf at 3.62 Å
Co ×24 at 0.2500 0.2500 0.0000; neighbours 8 Ga at 2.44–2.62 Å, 4 Hf at 3.05 Å
Volume 426.1 Å³ per formula unit, formation energy -319 kcal/mol

HfCo2Ga
Space group Fm-3m (No. 225), 16 atoms in the conventional cell
Cell: a = 6.004 Å
Hf ×4 at 0.5000 0.0000 0.0000; neighbours 8 Co at 2.60 Å, 6 Ga at 3.00 Å, 12 Hf at 4.25 Å
Ga ×4 at 0.0000 0.0000 0.0000; neighbours 8 Co at 2.60 Å, 6 Hf at 3.00 Å
Co ×8 at 0.7500 0.2500 0.2500; neighbours 4 Ga at 2.60 Å, 4 Hf at 2.60 Å, 6 Co at 3.00 Å
Volume 54.1 Å³ per formula unit, formation energy -50 kcal/mol

Hf2CoGa3
Space group Cm (No. 8), 12 atoms in the conventional cell
Cell: a = 9.671 Å, b = 4.130 Å, c = 6.409 Å, β = 130.73 °
Hf ×2 at 0.4570 0.0000 0.7042; neighbours 9 Ga at 2.82–3.05 Å, 3 Co at 2.91–3.10 Å, 6 Hf at 3.27–4.13 Å
Hf ×2 at 0.5500 0.0000 0.2975; neighbours 3 Co at 2.73–2.95 Å, 9 Ga at 2.80–3.30 Å, 6 Hf at 3.27–4.13 Å
Ga ×2 at 0.6486 0.5000 0.6682; neighbours 1 Co at 2.35 Å, 3 Ga at 2.50–2.78 Å, 6 Hf at 2.80–3.30 Å
Ga ×2 at 0.1760 0.0000 0.1277; neighbours 2 Co at 2.36 Å, 2 Ga at 2.59–2.78 Å, 6 Hf at 2.82–3.02 Å
Ga ×2 at 0.8363 0.0000 0.9065; neighbours 3 Ga at 2.50–2.59 Å, 1 Co at 2.53 Å, 6 Hf at 2.84–3.05 Å
Co ×2 at 0.3318 0.5000 0.2960; neighbours 4 Ga at 2.35–2.53 Å, 6 Hf at 2.73–3.10 Å
Volume 97.0 Å³ per formula unit, formation energy -76 kcal/mol

Ho6Co7Ga21
Space group P4/mbm (No. 127), 68 atoms in the conventional cell
Cell: a = 16.465 Å, c = 4.113 Å
Ho ×4 at 0.6070 0.1070 0.5000; neighbours 12 Ga at 3.04–3.26 Å, 6 Co at 3.21–3.31 Å, 2 Ho at 4.11 Å
Ho ×8 at 0.1573 0.0877 0.0000; neighbours 11 Ga at 2.87–3.15 Å, 3 Co at 2.97–3.35 Å, 4 Ho at 4.11–4.19 Å
Ga ×2 at 0.5000 0.0000 0.0000; neighbours 4 Co at 2.54 Å, 4 Ga at 2.70 Å, 4 Ho at 3.23 Å
Ga ×4 at 0.8203 0.3203 0.0000; neighbours 3 Co at 2.37–2.42 Å, 2 Ho at 3.08 Å
Ga ×4 at 0.9250 0.4250 0.5000; neighbours 4 Co at 2.48 Å, 4 Ga at 2.60–2.70 Å, 2 Ho at 3.04 Å
Ga ×8 at 0.0748 0.2577 0.0000; neighbours 2 Co at 2.38–2.40 Å, 4 Ga at 2.80–2.84 Å, 4 Ho at 3.08–3.15 Å
Ga ×8 at 0.0317 0.1112 0.5000; neighbours 4 Ga at 2.69–2.92 Å, 2 Co at 2.80 Å, 4 Ho at 2.94 Å
Ga ×8 at 0.1796 0.2090 0.5000; neighbours 2 Co at 2.46 Å, 4 Ga at 2.60–2.92 Å, 3 Ho at 2.89–3.26 Å
Ga ×8 at 0.2703 0.0431 0.5000; neighbours 2 Co at 2.44 Å, 4 Ga at 2.60–2.90 Å, 3 Ho at 2.87–3.19 Å
Co ×4 at 0.7183 0.2183 0.0000; neighbours 7 Ga at 2.37–2.46 Å, 4 Ho at 3.31–3.35 Å
Co ×8 at 0.4640 0.1498 0.0000; neighbours 7 Ga at 2.38–2.54 Å, 1 Co at 2.65 Å, 3 Ho at 3.21–3.29 Å
Co ×2 at 0.0000 0.0000 0.0000; neighbours 8 Ga at 2.80 Å, 4 Ho at 2.97 Å
Volume 557.6 Å³ per formula unit, formation energy -435 kcal/mol

HoCo3Ga2
Space group P6/mmm (No. 191), 18 atoms in the conventional cell
Cell: a = 8.887 Å, c = 3.866 Å
Ho ×1 at 0.0000 0.0000 0.0000; neighbours 6 Co at 2.82 Å, 12 Ga at 3.39 Å, 2 Ho at 3.87 Å
Ho ×2 at 0.6667 0.3333 0.5000; neighbours 12 Co at 3.01–3.21 Å, 6 Ga at 3.06 Å, 2 Ho at 3.87 Å
Ga ×6 at 0.6868 0.6868 0.5000; neighbours 6 Co at 2.42–2.55 Å, 2 Ga at 2.78 Å, 4 Ho at 3.06–3.39 Å
Co ×3 at 0.5000 0.5000 0.0000; neighbours 4 Co at 2.45 Å, 4 Ga at 2.55 Å, 4 Ho at 3.21 Å
Co ×6 at 0.8168 0.1832 0.0000; neighbours 4 Ga at 2.42 Å, 4 Co at 2.45–2.82 Å, 3 Ho at 2.82–3.01 Å
Volume 88.1 Å³ per formula unit, formation energy -55 kcal/mol